## Crystal structures (calculated, ±1.2 kcal/mol per atom)

SbAsF8
Space group P2_1/m (No. 11), 20 atoms in the conventional cell
Cell: a = 5.500 Å, b = 8.114 Å, c = 6.894 Å, β = 95.68 °
Sb ×2 at 0.3001 0.2500 0.2076; neighbours 6 F at 1.85–2.00 Å
As ×2 at 0.9856 0.2500 0.6982; neighbours 3 F at 1.70–1.97 Å
F ×4 at 0.2736 0.4788 0.1990; neighbours 1 Sb at 1.86 Å
F ×2 at 0.5269 0.2500 0.0274; neighbours 1 Sb at 1.85 Å
F ×4 at 0.1933 0.0951 0.6977; neighbours 1 As at 1.70 Å
F ×2 at 0.0380 0.2500 0.9858; neighbours 1 As at 1.97 Å, 1 Sb at 2.00 Å
F ×2 at 0.0339 0.2500 0.3640; neighbours 1 Sb at 1.90 Å
F ×2 at 0.5261 0.2500 0.4252; neighbours 1 Sb at 1.85 Å
Volume 153.1 Å³ per formula unit, formation energy -533 kcal/mol

---

Mg2AsO5
Space group Pnnm (No. 58), 32 atoms in the conventional cell
Cell: a = 8.274 Å, b = 8.302 Å, c = 6.066 Å
Mg ×4 at 0.5000 0.0000 0.2489; neighbours 6 O at 2.05–2.14 Å
Mg ×4 at 0.8761 0.8550 0.5000; neighbours 5 O at 2.00–2.02 Å
As ×4 at 0.7539 0.7437 0.0000; neighbours 4 O at 1.67 Å
O ×4 at 0.6457 0.9154 0.0000; neighbours 1 As at 1.68 Å, 2 Mg at 2.06 Å
O ×4 at 0.6414 0.9131 0.5000; neighbours 3 Mg at 2.00–2.05 Å
O ×4 at 0.6153 0.5967 0.0000; neighbours 1 As at 1.67 Å, 2 Mg at 2.01 Å
O ×8 at 0.8728 0.7229 0.2235; neighbours 1 As at 1.68 Å, 2 Mg at 2.00–2.14 Å
Volume 104.2 Å³ per formula unit, formation energy -407 kcal/mol

---

YbFeSi
Space group P4/nmm (No. 129), 6 atoms in the conventional cell, origin choice 2
Cell: a = 4.010 Å, c = 6.404 Å
Yb ×2 at 0.7500 0.7500 0.3225; neighbours 4 Fe at 2.88 Å, 6 Si at 2.97–3.26 Å, 8 Yb at 3.63–4.01 Å
Fe ×2 at 0.7500 0.2500 0.0000; neighbours 4 Si at 2.33 Å, 4 Fe at 2.84 Å, 4 Yb at 2.88 Å
Si ×2 at 0.7500 0.7500 0.8132; neighbours 4 Fe at 2.33 Å, 6 Yb at 2.97–3.26 Å
Volume 51.5 Å³ per formula unit, formation energy -29 kcal/mol
Same arrangement of atoms: CeCoGe, PrCoP, NdCoGe

---

Na3BiO4
Space group P2/c (No. 13), 16 atoms in the conventional cell
Cell: a = 5.823 Å, b = 6.652 Å, c = 5.615 Å, β = 109.77 °
Na ×2 at 0.0000 0.3820 0.7500; neighbours 6 O at 2.35–2.43 Å
Na ×2 at 0.5000 0.3965 0.2500; neighbours 6 O at 2.30–2.68 Å
Na ×2 at 0.5000 0.1287 0.7500; neighbours 6 O at 2.30–2.55 Å
Bi ×2 at 0.0000 0.8637 0.7500; neighbours 6 O at 2.04–2.18 Å
O ×4 at 0.2345 0.6555 0.9672; neighbours 1 Bi at 2.04 Å, 5 Na at 2.30–2.49 Å
O ×4 at 0.2068 0.8996 0.4984; neighbours 2 Bi at 2.16–2.18 Å, 4 Na at 2.37–2.68 Å
Volume 102.3 Å³ per formula unit, formation energy -286 kcal/mol

---

PbAs2O8
Space group P-1 (No. 2), 22 atoms in the conventional cell
Cell: a = 5.558 Å, b = 7.870 Å, c = 8.231 Å, α = 66.17 °, β = 71.29 °, γ = 71.95 °
As ×2 at 0.6197 0.5768 0.1935; neighbours 4 O at 1.66–1.75 Å
As ×2 at 0.1386 0.9924 0.7318; neighbours 4 O at 1.65–1.79 Å
Pb ×2 at 0.2070 0.3062 0.2843; neighbours 6 O at 2.09–2.17 Å
O ×2 at 0.3782 0.8074 0.7821; neighbours 1 As at 1.65 Å, 1 Pb at 2.17 Å
O ×2 at 0.8812 0.9390 0.7146; neighbours 1 As at 1.67 Å, 1 Pb at 2.13 Å
O ×2 at 0.2211 0.1847 0.5623; neighbours 1 As at 1.66 Å, 1 Pb at 2.11 Å
O ×2 at 0.4457 0.1813 0.8372; neighbours 1 As at 1.75 Å
O ×2 at 0.6826 0.4599 0.7099; neighbours 1 As at 1.67 Å, 1 Pb at 2.13 Å
O ×2 at 0.0215 0.0834 0.9168; neighbours 1 O at 1.48 Å, 1 As at 1.79 Å
O ×2 at 0.2475 0.4572 0.0058; neighbours 1 As at 1.66 Å, 1 Pb at 2.09 Å
O ×2 at 0.8162 0.4489 0.3383; neighbours 1 As at 1.68 Å, 1 Pb at 2.11 Å
Volume 152.5 Å³ per formula unit, formation energy -228 kcal/mol

---

Mg3Cr
Space group I4/mmm (No. 139), 8 atoms in the conventional cell
Cell: a = 4.350 Å, c = 8.614 Å
Mg ×2 at 0.0000 0.0000 0.5000; neighbours 8 Mg at 3.06 Å, 4 Cr at 3.08 Å
Mg ×4 at 0.5000 0.0000 0.7500; neighbours 4 Cr at 3.06 Å, 8 Mg at 3.06–3.08 Å
Cr ×2 at 0.0000 0.0000 0.0000; neighbours 12 Mg at 3.06–3.08 Å
Volume 81.5 Å³ per formula unit, formation energy 23 kcal/mol
Same arrangement of atoms: Pd3Zn, Nd3Ho, Yb3Hf, Rh3Pb

---

## Crystal structures (±0.05 eV per atom)

LiMnHP3O10
Space group P1 (No. 1), 16 atoms in the conventional cell
Cell: a = 6.144 Å, b = 6.181 Å, c = 6.463 Å, α = 71.23 °, β = 75.66 °, γ = 83.44 °
Li ×1 at 0.9921 0.0196 0.8417
Mn ×1 at 0.3295 0.6600 0.9600
P ×1 at 0.4550 0.1889 0.8643
P ×1 at 0.4328 0.5783 0.4615
P ×1 at 0.7915 0.5711 0.0876
H ×1 at 0.7554 0.2347 0.0785
O ×1 at 0.3243 0.3452 0.9948
O ×1 at 0.0071 0.6964 0.9905
O ×1 at 0.2847 0.5813 0.3111
O ×1 at 0.4727 0.3201 0.6034
O ×1 at 0.8263 0.3084 0.1606
O ×1 at 0.6884 0.1257 0.9020
O ×1 at 0.6830 0.6363 0.3091
O ×1 at 0.3743 0.7279 0.6070
O ×1 at 0.3060 0.9899 0.9071
O ×1 at 0.6441 0.6491 0.9210
Volume 225.0 Å³ per formula unit, formation energy −36.54 eV per formula unit

Pb2MnTeO6
Space group Fm-3m (No. 225), 40 atoms in the conventional cell
Cell: a = 8.044 Å
Mn ×4 at 0.0000 0.0000 0.0000
Te ×4 at 0.0000 0.5000 0.0000
Pb ×8 at 0.7500 0.2500 0.2500
O ×24 at 0.0000 0.5000 0.2375
Volume 130.1 Å³ per formula unit, formation energy −13.91 eV per formula unit
Same arrangement of atoms: K2TlIrF6, Cs2KTaI6, Cs2LiScF6, Rb2CuBiCl6

Li4Co3Mn3V2O16
Space group Cm (No. 8), 56 atoms in the conventional cell
Cell: a = 9.909 Å, b = 5.700 Å, c = 9.326 Å, β = 90.01 °
Li ×2 at 0.3299 0.0000 0.8949
Li ×2 at 0.0085 0.0000 0.9964
Li ×2 at 0.4981 0.5000 0.4907
Li ×2 at 0.1670 0.5000 0.4042
Mn ×2 at 0.1773 0.0000 0.2204
Mn ×4 at 0.0815 0.7463 0.7151
V ×2 at 0.3417 0.0000 0.4848
V ×2 at 0.1735 0.5000 0.9967
Co ×4 at 0.4167 0.2421 0.2123
Co ×2 at 0.3270 0.5000 0.7139
O ×4 at 0.4164 0.2552 0.6038
O ×2 at 0.4786 0.0000 0.3688
O ×2 at 0.3296 0.0000 0.1037
O ×2 at 0.0074 0.0000 0.3016
O ×2 at 0.4967 0.5000 0.8100
O ×4 at 0.2491 0.2167 0.3465
O ×2 at 0.3295 0.5000 0.0730
O ×2 at 0.1607 0.0000 0.6046
O ×4 at 0.2362 0.7192 0.8341
O ×2 at 0.1626 0.5000 0.6104
O ×4 at 0.0980 0.7446 0.0866
O ×2 at 0.0170 0.5000 0.8362
Volume 263.4 Å³ per formula unit, formation energy −55.55 eV per formula unit

NiFe2O4
Space group Cm (No. 8), 112 atoms in the conventional cell
Cell: a = 10.183 Å, b = 5.899 Å, c = 19.521 Å, β = 100.05 °
Fe ×2 at 0.6903 0.0000 0.0620
Fe ×4 at 0.4704 0.2531 0.1561
Fe ×2 at 0.4400 0.0000 0.3119
Fe ×2 at 0.9975 0.5000 0.5006
Fe ×2 at 0.3436 0.0000 0.0290
Fe ×4 at 0.7205 0.7529 0.4078
Fe ×2 at 0.6899 0.5000 0.5636
Fe ×2 at 0.7470 0.5000 0.7484
Fe ×2 at 0.5941 0.5000 0.2801
Fe ×4 at 0.9686 0.2498 0.6567
Fe ×2 at 0.9403 0.0000 0.8135
Fe ×4 at 0.7184 0.2497 0.9051
Ni ×2 at 0.4984 0.5000 0.9989
Ni ×2 at 0.7490 0.0000 0.2513
Ni ×2 at 0.2177 0.0000 0.1562
Ni ×2 at 0.9688 0.0000 0.4073
Ni ×2 at 0.7187 0.0000 0.6565
Ni ×2 at 0.8439 0.0000 0.5320
Ni ×2 at 0.9678 0.5000 0.9055
Ni ×2 at 0.0934 0.5000 0.7810
O ×4 at 0.2884 0.2376 0.0943
O ×2 at 0.4079 0.0000 0.2138
O ×4 at 0.0388 0.2381 0.3451
O ×2 at 0.5242 0.0000 0.0949
O ×2 at 0.9170 0.0000 0.2164
O ×4 at 0.6466 0.7338 0.2176
O ×2 at 0.6586 0.5000 0.4644
O ×2 at 0.5288 0.5000 0.1000
O ×2 at 0.6608 0.0000 0.4669
O ×2 at 0.7743 0.5000 0.3458
O ×4 at 0.7885 0.2410 0.5964
O ×2 at 0.9081 0.0000 0.7145
O ×2 at 0.7796 0.0000 0.3527
O ×4 at 0.8998 0.2415 0.4674
O ×2 at 0.5257 0.5000 0.5971
O ×4 at 0.0381 0.7406 0.8458
O ×2 at 0.9116 0.5000 0.7154
O ×4 at 0.6484 0.2405 0.7161
O ×2 at 0.1574 0.5000 0.9639
O ×2 at 0.0294 0.5000 0.5989
O ×2 at 0.6679 0.5000 0.9649
O ×2 at 0.2758 0.5000 0.8464
O ×4 at 0.8952 0.7330 0.9664
O ×2 at 0.7788 0.5000 0.8464
Volume 72.2 Å³ per formula unit, formation energy −11.11 eV per formula unit

Y2Fe14Ga3C2
Space group C2/m (No. 12), 42 atoms in the conventional cell
Cell: a = 9.753 Å, b = 8.570 Å, c = 6.540 Å, β = 98.92 °
Y ×4 at 0.1534 0.5000 0.3417
Ga ×2 at 0.5000 0.5000 0.5000
Ga ×4 at 0.2500 0.2500 0.0000
Fe ×4 at 0.4071 0.5000 0.0948
Fe ×4 at 0.8451 0.5000 0.1511
Fe ×8 at 0.0975 0.7507 0.6544
Fe ×4 at 0.0000 0.7048 0.0000
Fe ×8 at 0.8582 0.1433 0.7160
C ×4 at 0.2500 0.7500 0.5000
Volume 270.0 Å³ per formula unit, formation energy −2.91 eV per formula unit

MgSb4O8
Space group P1 (No. 1), 13 atoms in the conventional cell
Cell: a = 5.823 Å, b = 6.055 Å, c = 7.062 Å, α = 106.84 °, β = 98.66 °, γ = 108.83 °
Mg ×1 at 0.1347 0.6629 0.4533
Sb ×1 at 0.4689 0.4914 0.9099
Sb ×1 at 0.4908 0.4476 0.4744
Sb ×1 at 0.8267 0.9829 0.5035
Sb ×1 at 0.1153 0.0264 0.0865
O ×1 at 0.8470 0.6835 0.5859
O ×1 at 0.3661 0.6322 0.6983
O ×1 at 0.1149 0.3088 0.3191
O ×1 at 0.1559 0.2431 0.8991
O ×1 at 0.5085 0.2643 0.6585
O ×1 at 0.4770 0.7158 0.3650
O ×1 at 0.0078 0.8531 0.3145
O ×1 at 0.4864 0.1878 0.2321
Volume 217.2 Å³ per formula unit, formation energy −20.83 eV per formula unit